# Lattice parameter a in Å of Cs2AScX6, Fm-3m (computed, ±0.7%)

| A \ X | Cl | Br | I |
| --- | --- | --- | --- |
| Na | 10.39 | 10.95 | 11.83 |
| K | 10.78 | 11.35 | 12.21 |
| Rb | 11.00 | 11.56 |  |